Relaxed crystal structures (calculated, machine-learned potential, ±5 kJ/mol per atom)

### Mn6Si7
Space group R-3m (No. 166), 39 atoms in the conventional cell
Cell: a = 4.862 Å, c = 24.337 Å
Mn ×6 at 0.0000 0.0000 0.8353; neighbours 6 Si at 2.44–2.49 Å, 9 Mn at 2.81–3.07 Å
Mn ×6 at 0.6667 0.3333 0.9932; neighbours 12 Si at 2.59–3.06 Å, 4 Mn at 2.70–2.83 Å
Mn ×6 at 0.6667 0.3333 0.8825; neighbours 8 Mn at 2.39–3.07 Å, 6 Si at 2.57 Å
Si ×3 at 0.3333 0.6667 0.6667; neighbours 6 Si at 2.48 Å, 6 Mn at 2.81 Å
Si ×18 at 0.6721 0.8360 0.7500; neighbours 5 Si at 2.39–2.48 Å, 7 Mn at 2.44–3.06 Å
Volume 166.1 Å³ per formula unit, formation energy 164 kJ/mol

---

### Li4CrBiTe2O12
Space group P1 (No. 1), 20 atoms in the conventional cell
Cell: a = 5.090 Å, b = 5.366 Å, c = 7.401 Å, α = 94.09 °, β = 90.01 °, γ = 90.00 °
Li ×1 at 0.5054 0.9555 0.7903; neighbours 5 O at 1.88–2.44 Å
Li ×1 at 0.4950 0.0525 0.1962; neighbours 6 O at 1.91–2.45 Å
Li ×1 at 0.9950 0.5994 0.1889; neighbours 6 O at 1.96–2.23 Å
Li ×1 at 0.0041 0.5848 0.7354; neighbours 6 O at 1.88–2.48 Å
Cr ×1 at 0.0014 0.0135 0.9995; neighbours 6 O at 1.96–2.05 Å
Bi ×1 at 0.4992 0.4985 0.4933; neighbours 6 O at 2.03–2.08 Å
Te ×1 at 0.9986 0.0053 0.4998; neighbours 6 O at 1.89–1.95 Å
Te ×1 at 0.5024 0.4982 0.9968; neighbours 6 O at 1.90–1.94 Å
O ×1 at 0.3256 0.1905 0.9453; neighbours 2 Li at 1.88–2.22 Å, 1 Te at 1.90 Å, 1 Cr at 1.96 Å
O ×1 at 0.6770 0.1577 0.4279; neighbours 1 Te at 1.92 Å, 1 Li at 1.99 Å, 1 Bi at 2.07 Å
O ×1 at 0.1638 0.3151 0.5758; neighbours 1 Te at 1.91 Å, 1 Li at 1.98 Å, 1 Bi at 2.08 Å
O ×1 at 0.7979 0.3160 0.0709; neighbours 1 Te at 1.90 Å, 1 Cr at 1.97 Å, 2 Li at 1.97–2.33 Å
O ×1 at 0.6401 0.5008 0.7547; neighbours 1 Li at 1.91 Å, 1 Te at 1.93 Å, 1 Bi at 2.06 Å
O ×1 at 0.3533 0.4901 0.2382; neighbours 1 Te at 1.94 Å, 2 Li at 1.96–2.45 Å, 1 Bi at 2.03 Å
O ×1 at 0.2021 0.6880 0.9423; neighbours 3 Li at 1.88–2.44 Å, 1 Te at 1.90 Å, 1 Cr at 2.04 Å
O ×1 at 0.8418 0.6809 0.4326; neighbours 1 Te at 1.95 Å, 2 Li at 1.98–2.48 Å, 1 Bi at 2.06 Å
O ×1 at 0.3039 0.8239 0.5802; neighbours 1 Te at 1.95 Å, 2 Li at 1.95–2.35 Å, 1 Bi at 2.07 Å
O ×1 at 0.6908 0.7993 0.0600; neighbours 1 Te at 1.91 Å, 3 Li at 1.91–2.41 Å, 1 Cr at 2.02 Å
O ×1 at 0.8746 0.9816 0.7402; neighbours 1 Te at 1.90 Å, 2 Li at 1.92–2.23 Å, 1 Cr at 2.02 Å
O ×1 at 0.1280 0.9910 0.2604; neighbours 1 Te at 1.89 Å, 2 Li at 1.96–2.23 Å, 1 Cr at 2.05 Å
Volume 201.6 Å³ per formula unit, formation energy -3167 kJ/mol

---

### Co2SiGe
Space group P2_1 (No. 4), 8 atoms in the conventional cell
Cell: a = 4.508 Å, b = 4.510 Å, c = 4.520 Å, β = 90.54 °
Co ×2 at 0.1451 0.6393 0.1041; neighbours 4 Si at 2.35–2.51 Å, 3 Ge at 2.36–2.48 Å, 6 Co at 2.73–2.81 Å
Co ×2 at 0.3632 0.3585 0.6151; neighbours 3 Si at 2.31–2.55 Å, 4 Ge at 2.36–2.53 Å, 6 Co at 2.73–2.81 Å
Si ×2 at 0.6559 0.6589 0.9122; neighbours 7 Co at 2.31–2.55 Å, 1 Ge at 2.77 Å
Ge ×2 at 0.8403 0.3432 0.4058; neighbours 7 Co at 2.36–2.53 Å, 1 Si at 2.77 Å, 2 Ge at 2.80 Å
Volume 45.9 Å³ per formula unit, formation energy -138 kJ/mol

---

### Na6Ga4Zr4Si5S7O48
Space group P1 (No. 1), 222 atoms in the conventional cell
Cell: a = 8.733 Å, b = 15.055 Å, c = 22.295 Å, α = 88.85 °, β = 89.13 °, γ = 89.71 °
Na: neighbours 5 to 9 O at 2.26–3.04 Å
Zr: neighbours 6 O at 1.92–2.38 Å
Ga: neighbours 4 to 6 O at 1.74–2.33 Å
Si: neighbours 4 O at 1.57–1.66 Å
S: neighbours 4 O at 1.42–1.51 Å
O: neighbours 0 to 1 S at 1.42–1.51 Å, 0 to 1 Ga at 1.74–2.33 Å, 0 to 2 Na at 2.26–3.04 Å, 0 to 1 Zr at 1.92–2.38 Å, 0 to 1 Si at 1.57–1.66 Å
Volume 976.8 Å³ per formula unit, formation energy -17184 kJ/mol